Crystal structure (computed, ±0.05 eV per atom)

### Nd3Mn4Sn4
Space group Immm (No. 71), 22 atoms in the conventional cell
Cell: a = 4.565 Å, b = 7.405 Å, c = 15.029 Å
Nd ×2 at 0.5000 0.5000 0.0000; neighbours 6 Sn at 3.20–3.26 Å, 8 Mn at 3.73 Å, 6 Nd at 4.16–4.56 Å
Nd ×4 at 0.0000 0.5000 0.3738; neighbours 8 Sn at 3.28–3.95 Å, 6 Mn at 3.32 Å, 5 Nd at 3.79–4.56 Å
Mn ×8 at 0.0000 0.6888 0.1731; neighbours 4 Sn at 2.74–2.83 Å, 3 Mn at 2.80–3.37 Å, 5 Nd at 3.32–3.73 Å
Sn ×4 at 0.0000 0.0000 0.2828; neighbours 6 Mn at 2.76–2.83 Å, 5 Nd at 3.26–3.95 Å
Sn ×4 at 0.0000 0.1972 0.0000; neighbours 2 Mn at 2.74 Å, 1 Sn at 2.92 Å, 6 Nd at 3.20–3.31 Å
Volume 254.0 Å³ per formula unit, formation energy −6.09 eV per formula unit